Relaxed crystal structure (computed, machine-learned potential, ±0.03 eV/atom)

CuPbAsS3
Space group Pmn2_1 (No. 31), 24 atoms in the conventional cell
Cell: a = 7.553 Å, b = 8.057 Å, c = 8.770 Å
Cu ×4 at 0.7393 0.7736 0.4303; neighbours 4 S at 2.26–2.36 Å
As ×2 at 0.5000 0.4343 0.5764; neighbours 3 S at 2.28 Å
As ×2 at 0.0000 0.0019 0.6613; neighbours 3 S at 2.25–2.27 Å
Pb ×2 at 0.5000 0.5785 0.0017; neighbours 6 S at 2.79–3.41 Å
Pb ×2 at 0.0000 0.0520 0.1935; neighbours 7 S at 2.80–3.31 Å
S ×2 at 0.5000 0.7496 0.2781; neighbours 1 As at 2.25 Å, 2 Cu at 2.26 Å, 1 Pb at 2.79 Å
S ×4 at 0.2258 0.0551 0.4972; neighbours 1 As at 2.27 Å, 1 Cu at 2.36 Å, 3 Pb at 2.83–3.41 Å
S ×4 at 0.7703 0.3970 0.1429; neighbours 1 As at 2.28 Å, 1 Cu at 2.32 Å, 2 Pb at 2.80–3.31 Å
S ×2 at 0.5000 0.2779 0.7935; neighbours 1 As at 2.28 Å, 2 Cu at 2.34 Å, 2 Pb at 2.80–3.03 Å
Volume 133.4 Å³ per formula unit, formation energy -0.361 eV/atom

* * *

Relaxed crystal structure (±1.2 kcal/mol per atom)

### SrH2I2O7
Space group C2/c (No. 15), 48 atoms in the conventional cell
Cell: a = 13.015 Å, b = 7.671 Å, c = 8.877 Å, β = 132.54 °
Sr ×4 at 0.0000 0.1586 0.2500
H ×8 at 0.4734 0.7395 0.8082
I ×8 at 0.6900 0.0329 0.6755
O ×4 at 0.0000 0.1670 0.7500
O ×8 at 0.3151 0.0870 0.6317
O ×8 at 0.4181 0.8374 0.9301
O ×8 at 0.1416 0.9335 0.6636
Volume 163.2 Å³ per formula unit, formation energy -325 kcal/mol